Relaxed crystal structure (calculated, ±0.7 kcal/mol per atom)

K2Ni3S2
Space group Fdd2 (No. 43), 112 atoms in the conventional cell
Cell: a = 11.689 Å, b = 20.814 Å, c = 10.578 Å
K ×16 at 0.6978 0.5433 0.8046; neighbours 5 S at 3.18–3.41 Å
K ×8 at 0.5000 0.0000 0.6157; neighbours 4 S at 3.37–4.01 Å
K ×8 at 0.5000 0.5000 0.5256; neighbours 6 S at 3.25–3.66 Å
Ni ×16 at 0.3929 0.8823 0.8582; neighbours 2 S at 2.18 Å
Ni ×16 at 0.2484 0.8828 0.6815; neighbours 2 S at 2.22 Å
Ni ×16 at 0.3023 0.6012 0.9030; neighbours 2 S at 2.12–2.16 Å
S ×16 at 0.6791 0.6236 0.5488; neighbours 3 Ni at 2.16–2.19 Å, 5 K at 3.19–3.66 Å
S ×16 at 0.1743 0.6561 0.5060; neighbours 3 Ni at 2.12–2.22 Å, 5 K at 3.18–4.01 Å
Volume 160.9 Å³ per formula unit, formation energy -86 kcal/mol

Relaxed crystal structures (±0.07 eV per atom)

### Rb3PO4
Space group Pnma (No. 62), 32 atoms in the conventional cell
Cell: a = 11.567 Å, b = 8.357 Å, c = 6.149 Å
Rb ×4 at 0.9282 0.2500 0.6384
Rb ×8 at 0.8563 0.4931 0.1928
P ×4 at 0.6144 0.2500 0.2803
O ×8 at 0.3915 0.5979 0.8623
O ×4 at 0.7717 0.7500 0.9126
O ×4 at 0.0116 0.2500 0.0575
Volume 148.6 Å³ per formula unit, formation energy -19.73 eV per formula unit

### CrFe2Ga
Space group Cmm2 (No. 35), 8 atoms in the conventional cell
Cell: a = 3.041 Å, b = 4.077 Å, c = 7.994 Å
Cr ×2 at 0.0000 0.5000 0.9946
Ga ×2 at 0.0000 0.0000 0.2529
Fe ×2 at 0.5000 0.0000 0.5047
Fe ×2 at 0.0000 0.0000 0.7478
Volume 49.6 Å³ per formula unit, formation energy 0.30 eV per formula unit

### TbTiO3
Space group Pnma (No. 62), 20 atoms in the conventional cell
Cell: a = 5.727 Å, b = 7.567 Å, c = 5.327 Å
Tb ×4 at 0.9258 0.2500 0.0238
Ti ×4 at 0.5000 0.5000 0.0000
O ×4 at 0.4604 0.7500 0.1178
O ×8 at 0.1919 0.0557 0.1904
Volume 57.7 Å³ per formula unit, formation energy -17.67 eV per formula unit

### Ac3Sm
Space group P6_3/mmc (No. 194), 8 atoms in the conventional cell
Cell: a = 7.820 Å, c = 6.252 Å
Ac ×6 at 0.1687 0.3375 0.2500
Sm ×2 at 0.3333 0.6667 0.7500
Volume 165.6 Å³ per formula unit, formation energy 0.14 eV per formula unit
Same arrangement of atoms: Mg3Re, BaEu3, Li3Fe, YbGd3

### CrTe2
Space group P-3m1 (No. 164), 3 atoms in the conventional cell
Cell: a = 3.792 Å, c = 6.007 Å
Cr ×1 at 0.0000 0.0000 0.0000
Te ×2 at 0.6667 0.3333 0.7410
Volume 74.8 Å³ per formula unit, formation energy -0.89 eV per formula unit
Same arrangement of atoms: VI2, FeI2, HfSe2, MgBr2

### NiH18C2P4N2O15
Space group P-1 (No. 2), 84 atoms in the conventional cell
Cell: a = 9.136 Å, b = 9.340 Å, c = 9.743 Å, α = 94.79 °, β = 112.22 °, γ = 90.13 °
Ni ×1 at 0.0000 0.0000 0.5000
Ni ×1 at 0.5000 0.5000 0.5000
P ×2 at 0.2836 0.1977 0.4791
P ×2 at 0.2768 0.1525 0.7853
P ×2 at 0.1956 0.6994 0.4807
P ×2 at 0.4527 0.6529 0.7798
H ×2 at 0.4007 0.1478 0.3209
H ×2 at 0.4230 0.1346 0.0291
H ×2 at 0.9516 0.6570 0.3162
H ×2 at 0.5573 0.6245 0.0169
H ×2 at 0.2336 0.4595 0.1825
H ×2 at 0.1265 0.4565 0.0159
H ×2 at 0.1153 0.8784 0.0028
H ×2 at 0.2626 0.9541 0.9934
H ×2 at 0.1382 0.0980 0.1593
H ×2 at 0.1128 0.2442 0.0906
H ×2 at 0.6214 0.1866 0.8293
H ×2 at 0.5182 0.3325 0.7595
H ×2 at 0.5971 0.2375 0.6618
H ×2 at 0.1895 0.7292 0.8532
H ×2 at 0.0380 0.7332 0.6859
H ×2 at 0.1849 0.8472 0.7363
H ×2 at 0.4190 0.0276 0.6527
H ×2 at 0.1978 0.5331 0.6614
C ×2 at 0.3907 0.1400 0.6653
C ×2 at 0.2413 0.6433 0.6686
N ×2 at 0.5407 0.2277 0.7351
N ×2 at 0.1592 0.7406 0.7423
O ×2 at 0.1114 0.1634 0.4406
O ×2 at 0.3263 0.3521 0.4788
O ×2 at 0.3432 0.0982 0.3732
O ×2 at 0.2519 0.3084 0.8191
O ×2 at 0.1374 0.0492 0.7155
O ×2 at 0.3899 0.0840 0.9281
O ×2 at 0.1682 0.8566 0.4868
O ×2 at 0.0421 0.6069 0.3818
O ×2 at 0.3330 0.6547 0.4400
O ×2 at 0.5315 0.5342 0.7225
O ×2 at 0.5174 0.8033 0.7911
O ×2 at 0.4516 0.6220 0.9367
O ×2 at 0.1277 0.4341 0.1110
O ×2 at 0.2293 0.8689 0.0254
O ×2 at 0.0849 0.1416 0.0679
Volume 383.2 Å³ per formula unit, formation energy -52.30 eV per formula unit